Relaxed crystal structures (computed, ±5 kJ/mol per atom)

### Mg6BSiO8
Space group Amm2 (No. 38), 32 atoms in the conventional cell
Cell: a = 8.038 Å, b = 6.274 Å, c = 6.326 Å
Mg ×2 at 0.5000 0.5000 0.0156
Mg ×2 at 0.0000 0.5000 0.9223
Mg ×8 at 0.7700 0.7390 0.2437
Si ×2 at 0.5000 0.5000 0.5402
B ×2 at 0.0000 0.5000 0.5331
O ×4 at 0.6737 0.5000 0.4175
O ×4 at 0.7516 0.5000 0.0002
O ×4 at 0.5000 0.7921 0.1963
O ×4 at 0.0000 0.1855 0.8927
Volume 159.5 Å³ per formula unit, formation energy −3976 kJ/mol

---

### EuS2
Space group P1 (No. 1), 6 atoms in the conventional cell
Cell: a = 4.798 Å, b = 5.708 Å, c = 5.900 Å, α = 93.19 °, β = 91.10 °, γ = 114.33 °
Eu ×1 at 0.3647 0.7527 0.3782
Eu ×1 at 0.0488 0.1779 0.9210
S ×1 at 0.5978 0.3119 0.4706
S ×1 at 0.3797 0.8317 0.8755
S ×1 at 0.1202 0.1792 0.4334
S ×1 at 0.7388 0.4966 0.1713
Volume 73.4 Å³ per formula unit, formation energy −436 kJ/mol

---

### LiFeP2O7
Space group P1 (No. 1), 88 atoms in the conventional cell
Cell: a = 9.485 Å, b = 9.603 Å, c = 10.845 Å, α = 90.15 °, β = 101.21 °, γ = 90.16 °
Li: neighbours 4 to 5 O at 1.74–2.34 Å
Fe: neighbours 5 to 6 O at 1.82–2.21 Å
P: neighbours 4 O at 1.45–1.61 Å
O: neighbours 1 to 2 P at 1.45–1.61 Å, 0 to 2 Li at 1.74–2.34 Å, 0 to 2 Fe at 1.82–2.21 Å
Volume 121.1 Å³ per formula unit, formation energy −2475 kJ/mol

---

### K2LiNbF6
Space group I4/mmm (No. 139), 20 atoms in the conventional cell
Cell: a = 5.726 Å, c = 8.342 Å
K ×4 at 0.0000 0.5000 0.2500
Li ×2 at 0.5000 0.5000 0.0000
Nb ×2 at 0.0000 0.0000 0.0000
F ×8 at 0.7519 0.7519 0.5000
F ×4 at 0.0000 0.0000 0.2546
Volume 136.7 Å³ per formula unit, formation energy −2925 kJ/mol
Same arrangement of atoms: K2NaNiF6, Ba2MnNbO6, Sr2CoSbO6, Rb2LiMnF6

---

### LaFeTaO6
Space group I-4 (No. 82), 18 atoms in the conventional cell
Cell: a = 5.289 Å, c = 8.140 Å
La ×2 at 0.0000 0.5000 0.2500
Ta ×2 at 0.0000 0.0000 0.0000
Fe ×2 at 0.5000 0.5000 0.0000
O ×8 at 0.3063 0.2133 0.9938
O ×4 at 0.0000 0.0000 0.2392
Volume 113.8 Å³ per formula unit, formation energy −2268 kJ/mol

---

### KSeO2F
Space group P2_1/m (No. 11), 10 atoms in the conventional cell
Cell: a = 4.492 Å, b = 5.957 Å, c = 7.034 Å, β = 107.85 °
K ×2 at 0.3291 0.7500 0.6734
Se ×2 at 0.0887 0.7500 0.1509
O ×4 at 0.8425 0.4706 0.7040
F ×2 at 0.6560 0.7500 0.0862
Volume 89.6 Å³ per formula unit, formation energy −821 kJ/mol

---

### MoS3
Space group P1 (No. 1), 4 atoms in the conventional cell
Cell: a = 3.301 Å, b = 4.010 Å, c = 5.752 Å, α = 101.97 °, β = 96.60 °, γ = 100.96 °
Mo ×1 at 0.6831 0.1182 0.8621
S ×1 at 0.4518 0.0105 0.4450
S ×1 at 0.7905 0.3401 0.2789
S ×1 at 0.0746 0.6923 0.8653
Volume 72.2 Å³ per formula unit, formation energy −55 kJ/mol

---

### Na2HNSO3
Space group Pccn (No. 56), 64 atoms in the conventional cell
Cell: a = 8.047 Å, b = 16.649 Å, c = 5.797 Å
Na ×8 at 0.1075 0.3306 0.1327
Na ×8 at 0.6907 0.4714 0.6567
H ×8 at 0.8201 0.3290 0.4836
S ×8 at 0.0320 0.3817 0.6371
N ×8 at 0.9057 0.3706 0.4346
O ×8 at 0.9613 0.4276 0.8336
O ×8 at 0.0932 0.3041 0.7298
O ×8 at 0.1737 0.4268 0.5410
Volume 97.1 Å³ per formula unit, formation energy −1103 kJ/mol

---

Relaxed crystal structure (±0.03 eV/atom)

Na2CuInF7
Space group Pnma (No. 62), 44 atoms in the conventional cell
Cell: a = 10.332 Å, b = 7.173 Å, c = 7.625 Å
Na ×4 at 0.7619 0.2500 0.7180; neighbours 7 F at 2.25–2.44 Å
Na ×4 at 0.5000 0.5000 0.5000; neighbours 6 F at 2.31–2.46 Å
In ×4 at 0.7754 0.2500 0.2397; neighbours 7 F at 2.04–2.55 Å
Cu ×4 at 0.0000 0.0000 0.5000; neighbours 6 F at 1.89–2.21 Å
F ×8 at 0.3771 0.0007 0.2377; neighbours 1 In at 2.08 Å, 1 Cu at 2.21 Å, 2 Na at 2.33–2.37 Å
F ×4 at 0.1602 0.2500 0.0424; neighbours 1 In at 2.04 Å, 3 Na at 2.25–2.46 Å
F ×4 at 0.0670 0.7500 0.5031; neighbours 2 Cu at 1.92 Å, 1 Na at 2.44 Å, 1 In at 2.55 Å
F ×8 at 0.1388 0.0510 0.3460; neighbours 1 Cu at 1.89 Å, 1 In at 2.11 Å, 1 Na at 2.44 Å
F ×4 at 0.8587 0.2500 0.9899; neighbours 1 In at 2.09 Å, 3 Na at 2.30 Å
Volume 141.3 Å³ per formula unit, formation energy −2.634 eV/atom